# RbHoR2 in R-3m (No. 166): R = O, S and Se (computed, ±0.03 eV per atom)

compound  a (Å)  c (Å)   volume per formula unit (Å³)  R–Ho distance (Å)  energy of formation (eV per formula unit)
RbHoO2    3.462  19.383  67.1                          2.30               −12.10
RbHoS2    4.039  22.632  106.6                         2.75               −8.63
RbHoSe2   4.196  23.477  119.3                         2.87               −8.08

# RbK2JF6 in Fm-3m (No. 225): J = Sc, V, Cr and Co (±0.7 kcal/mol per atom)

- RbK2ScF6: a 9.156 Å, volume per formula unit 191.9 Å³, formation energy −803 kcal/mol
- RbK2VF6: a 8.975 Å, volume per formula unit 180.7 Å³, formation energy −709 kcal/mol
- RbK2CrF6: a 8.913 Å, volume per formula unit 177.0 Å³, formation energy −696 kcal/mol
- RbK2CoF6: a 8.747 Å, volume per formula unit 167.3 Å³, formation energy −612 kcal/mol

# RbK2ZBr6 in Fm-3m (No. 225): Z = As, Sb and Bi (±0.03 eV per atom)

compound,a (Å),volume per formula unit (Å³),Z–Br distance (Å),formation energy (eV per formula unit)
RbK2AsBr6,11.454,375.7,2.61,-12.52
RbK2SbBr6,11.792,409.9,2.76,-13.28
RbK2BiBr6,11.905,421.8,2.81,-13.53

# RbK2MV2O8 in P-3m1 (No. 164): M = Pr, Sm, Gd, Dy and Tm

compound: RbK2PrV2O8, RbK2SmV2O8, RbK2GdV2O8, RbK2DyV2O8, RbK2TmV2O8
a (Å): 6.022, 5.978, 5.958, 5.925, 5.888
c (Å): 7.674, 7.636, 7.611, 7.592, 7.566
M–O distance (Å): 2.33, 2.29, 2.27, 2.24, 2.21
formation energy from the elements (eV per formula unit): −37.76, −37.96, −38.06, −38.36, −38.53

# RbK2MV2O8 in P-3m1 (No. 164): M = Sc, Y and La

compound    a (Å)  c (Å)  formation energy (eV per formula unit)
RbK2ScV2O8  5.754  7.490  -38.41
RbK2YV2O8   5.917  7.584  -38.56
RbK2LaV2O8  6.069  7.730  -37.71

# RbK2SbA6 in Fm-3m (No. 225): A = F, Cl and Br (±0.03 eV/atom)

compound   a (Å)   formation energy (eV/atom)
RbK2SbF6   9.514   -2.613
RbK2SbCl6  11.245  -1.633
RbK2SbBr6  11.792  -1.328